# Crystal structures (computed, from a machine-learned potential, ±1.2 kcal/mol per atom)

### Ho2Co12Ni5
Space group P6_3/mmc (No. 194), 38 atoms in the conventional cell
Cell: a = 8.271 Å, c = 8.012 Å
Ho ×2 at 0.0000 0.0000 0.7500
Ho ×2 at 0.6667 0.3333 0.2500
Co ×12 at 0.3750 0.0479 0.7500
Co ×12 at 0.8358 0.6717 0.0231
Ni ×4 at 0.6667 0.3333 0.9002
Ni ×6 at 0.5000 0.0000 0.0000
Volume 237.3 Å³ per formula unit, formation energy −41 kcal/mol
Same arrangement of atoms: Nd2Mn5Co12

### HoCoNi
Space group Imma (No. 74), 12 atoms in the conventional cell
Cell: a = 4.918 Å, b = 5.069 Å, c = 7.268 Å
Ho ×4 at 0.0000 0.2500 0.6224
Co ×4 at 0.7500 0.7500 0.7500
Ni ×4 at 0.5000 0.0000 0.5000
Volume 45.3 Å³ per formula unit, formation energy −22 kcal/mol

### Ho2OsCo
Space group Fm-3m (No. 225), 16 atoms in the conventional cell
Cell: a = 6.700 Å
Ho ×8 at 0.7500 0.7500 0.2500
Co ×4 at 0.0000 0.5000 0.0000
Os ×4 at 0.5000 0.5000 0.0000
Volume 75.2 Å³ per formula unit, formation energy −15 kcal/mol
Same arrangement of atoms: Gd2RuIr